# Relaxed crystal structure (calculated, machine-learned potential, ±1.2 kcal/mol per atom)

### ZnAlH16B5C4N4O10
Space group Pbca (No. 61), 328 atoms in the conventional cell
Cell: a = 13.349 Å, b = 13.552 Å, c = 16.127 Å
Al ×8 at 0.2749 0.5604 0.3399; neighbours 4 O at 1.72–1.76 Å
Zn ×8 at 0.2095 0.8774 0.1106; neighbours 1 O at 2.07 Å, 4 N at 2.08–2.16 Å
B ×8 at 0.9842 0.6344 0.1382; neighbours 3 O at 1.34–1.40 Å
B ×8 at 0.1540 0.6126 0.1896; neighbours 3 O at 1.33–1.39 Å
B ×8 at 0.1277 0.6803 0.0484; neighbours 4 O at 1.45–1.50 Å
B ×8 at 0.1797 0.6333 0.9046; neighbours 3 O at 1.34–1.40 Å
B ×8 at 0.1764 0.8069 0.9398; neighbours 3 O at 1.34–1.38 Å
H ×8 at 0.4460 0.9350 0.1568; neighbours 1 C at 1.09 Å
H ×8 at 0.4994 0.8479 0.0883; neighbours 1 C at 1.09 Å
H ×8 at 0.3714 0.7246 0.1322; neighbours 1 C at 1.09 Å
H ×8 at 0.4434 0.7637 0.2173; neighbours 1 C at 1.09 Å
H ×8 at 0.0768 0.0723 0.1773; neighbours 1 C at 1.09 Å
H ×8 at 0.0085 0.0844 0.0844; neighbours 1 C at 1.09 Å
H ×8 at 0.9785 0.9026 0.0835; neighbours 1 C at 1.09 Å
H ×8 at 0.9370 0.9581 0.1771; neighbours 1 C at 1.09 Å
H ×8 at 0.2605 0.7645 0.2385; neighbours 1 N at 1.01 Å
H ×8 at 0.3048 0.8739 0.2522; neighbours 1 N at 1.02 Å
H ×8 at 0.3630 0.9687 0.0360; neighbours 1 N at 1.02 Å
H ×8 at 0.3671 0.8564 0.0040; neighbours 1 N at 1.02 Å
H ×8 at 0.1416 0.0039 0.0131; neighbours 1 N at 1.02 Å
H ×8 at 0.2023 0.0691 0.0829; neighbours 1 N at 1.02 Å
H ×8 at 0.0893 0.8983 0.2407; neighbours 1 N at 1.02 Å
H ×8 at 0.0450 0.8051 0.1869; neighbours 1 N at 1.01 Å
C ×8 at 0.4303 0.8707 0.1182; neighbours 2 H at 1.09 Å, 1 N at 1.47 Å, 1 C at 1.51 Å
C ×8 at 0.3890 0.7879 0.1712; neighbours 2 H at 1.09 Å, 1 N at 1.47 Å, 1 C at 1.51 Å
C ×8 at 0.0578 0.0354 0.1194; neighbours 2 H at 1.09 Å, 1 N at 1.47 Å, 1 C at 1.52 Å
C ×8 at 0.0028 0.9403 0.1399; neighbours 2 H at 1.09 Å, 1 N at 1.47 Å, 1 C at 1.52 Å
N ×8 at 0.2945 0.8210 0.2083; neighbours 2 H at 1.01 Å, 1 C at 1.47 Å, 1 Zn at 2.09 Å
N ×8 at 0.3546 0.8976 0.0557; neighbours 2 H at 1.02 Å, 1 C at 1.47 Å, 1 Zn at 2.15 Å
N ×8 at 0.1515 0.0136 0.0751; neighbours 2 H at 1.02 Å, 1 C at 1.47 Å, 1 Zn at 2.08 Å
N ×8 at 0.0733 0.8741 0.1824; neighbours 2 H at 1.01 Å, 1 C at 1.47 Å, 1 Zn at 2.16 Å
O ×8 at 0.8856 0.6253 0.1507; neighbours 1 B at 1.34 Å, 1 Al at 1.73 Å
O ×8 at 0.0509 0.6030 0.2000; neighbours 2 B at 1.39 Å
O ×8 at 0.2184 0.5761 0.2449; neighbours 1 B at 1.33 Å, 1 Al at 1.72 Å
O ×8 at 0.0214 0.6771 0.0679; neighbours 2 B at 1.37–1.45 Å
O ×8 at 0.1898 0.6584 0.1201; neighbours 2 B at 1.37–1.45 Å
O ×8 at 0.1526 0.6091 0.9834; neighbours 2 B at 1.36–1.46 Å
O ×8 at 0.1543 0.7827 0.0211; neighbours 2 B at 1.38–1.50 Å, 1 Zn at 2.07 Å
O ×8 at 0.2030 0.5661 0.8466; neighbours 1 B at 1.34 Å, 1 Al at 1.74 Å
O ×8 at 0.1823 0.7326 0.8812; neighbours 2 B at 1.38–1.40 Å
O ×8 at 0.1944 0.9012 0.9198; neighbours 1 B at 1.34 Å, 1 Al at 1.76 Å
Volume 364.7 Å³ per formula unit, formation energy -1193 kcal/mol


# Relaxed crystal structure (±0.05 eV/atom)

Ca3GdAl8
Space group R3m (No. 160), 36 atoms in the conventional cell
Cell: a = 5.629 Å, c = 27.539 Å
Ca ×3; neighbours 12 Al at 3.30–3.33 Å, 4 Ca at 3.43 Å
Ca ×3; neighbours 12 Al at 3.30–3.32 Å, 3 Ca at 3.44 Å, 1 Gd at 3.45 Å
Ca ×3; neighbours 12 Al at 3.27–3.30 Å, 1 Ca at 3.43 Å, 3 Gd at 3.45 Å
Gd ×3; neighbours 12 Al at 3.27–3.30 Å, 4 Ca at 3.45 Å
Al ×9; neighbours 6 Al at 2.79–2.83 Å, 4 Ca at 3.27–3.33 Å, 2 Gd at 3.28 Å
Al ×9; neighbours 6 Al at 2.80–2.83 Å, 1 Gd at 3.27 Å, 5 Ca at 3.28–3.32 Å
Al ×3; neighbours 6 Al at 2.79 Å, 3 Gd at 3.30 Å, 3 Ca at 3.30 Å
Al ×3; neighbours 6 Al at 2.83 Å, 6 Ca at 3.30 Å
Volume 251.9 Å³ per formula unit, formation energy -0.375 eV/atom
Same arrangement of atoms: Hf3TiV8, TbDy3Al8, Zr3Mo8Ge, LaTh3Ru8